# U fluorides (computed, ±4 kJ/mol per atom of the compound)

compound	F per U	formation energy per U (kJ/mol)	formation energy per F (kJ/mol)
UF3	3.00	-1506	-502
UF4	4.00	-1921	-480
U2F9	4.50	-2022	-449
UF5	5.00	-2091	-418
UF6	6.00	-2235	-372

2 UF3 + F2 → 2 UF4: -828 ± 19 kJ/mol, or -414 per F
4 UF4 + F2 → 2 U2F9: -407 ± 40 kJ/mol, or -203 per F
2 U2F9 + F2 -> 4 UF5: -273 ± 50 kJ/mol, or -137 per F